Relaxed crystal structure (calculated, from a machine-learned potential, ±0.7 kcal/mol per atom)

Li8MnFe7B8O24
Space group P1 (No. 1), 48 atoms in the conventional cell
Cell: a = 5.158 Å, b = 5.827 Å, c = 15.793 Å, α = 80.68 °, β = 89.05 °, γ = 89.05 °
Li ×1 at 0.8424 0.0676 0.3886
Li ×1 at 0.1532 0.4325 0.1129
Li ×1 at 0.6580 0.1791 0.8624
Li ×1 at 0.3458 0.3201 0.6367
Li ×1 at 0.6544 0.6841 0.3615
Li ×1 at 0.3422 0.8170 0.1392
Li ×1 at 0.8455 0.5646 0.8888
Li ×1 at 0.1565 0.9357 0.6088
Mn ×1 at 0.1737 0.0259 0.7904
Fe ×1 at 0.6610 0.2782 0.0415
Fe ×1 at 0.3376 0.2218 0.4574
Fe ×1 at 0.1596 0.5302 0.2916
Fe ×1 at 0.8395 0.4682 0.7086
Fe ×1 at 0.6630 0.7816 0.5422
Fe ×1 at 0.8351 0.9713 0.2085
Fe ×1 at 0.3368 0.7190 0.9610
B ×1 at 0.3262 0.0404 0.2961
B ×1 at 0.8286 0.2921 0.5457
B ×1 at 0.6691 0.4613 0.2039
B ×1 at 0.1721 0.2102 0.9558
B ×1 at 0.8269 0.7887 0.0464
B ×1 at 0.3316 0.5344 0.7972
B ×1 at 0.1712 0.7122 0.4529
B ×1 at 0.6740 0.9616 0.7022
O ×1 at 0.5875 0.0164 0.3078
O ×1 at 0.1766 0.1701 0.3459
O ×1 at 0.7045 0.1758 0.4884
O ×1 at 0.2927 0.3278 0.0135
O ×1 at 0.7889 0.0777 0.7608
O ×1 at 0.8178 0.3309 0.1543
O ×1 at 0.3233 0.0795 0.9073
O ×1 at 0.0900 0.2682 0.5569
O ×1 at 0.4078 0.4854 0.1927
O ×1 at 0.9109 0.2335 0.9434
O ×1 at 0.6800 0.4219 0.5957
O ×1 at 0.2077 0.4198 0.7390
O ×1 at 0.7929 0.5775 0.2614
O ×1 at 0.3195 0.5814 0.4032
O ×1 at 0.0880 0.7651 0.0586
O ×1 at 0.5929 0.5124 0.8080
O ×1 at 0.9096 0.7359 0.4420
O ×1 at 0.6768 0.9180 0.0962
O ×1 at 0.1824 0.6636 0.8470
O ×1 at 0.2030 0.9254 0.2382
O ×1 at 0.7063 0.6741 0.9880
O ×1 at 0.2966 0.8287 0.5098
O ×1 at 0.8272 0.8300 0.6539
O ×1 at 0.4131 0.9835 0.6876
Volume 468.2 Å³ per formula unit, formation energy -2517 kcal/mol